Crystal structures of TaNSe (calculated, ±1.9 kJ/mol)

a) P4/nmm, 41.0 Å³ per formula unit, relative energy 0.0 kJ/mol
   Ta: 4 N at 2.12 Å, 6 Se at 2.82–3.50 Å
   Se: 6 Ta at 2.82–3.50 Å
   N: 4 Ta at 2.12 Å
b) C2/m, 56.0 Å³ per formula unit, relative energy 41.5 kJ/mol
   Ta: 4 N at 1.96–2.22 Å, 2 Se at 2.57–2.83 Å
   Ta: 3 N at 2.03–2.16 Å, 2 Se at 2.49 Å, 1 Ta at 2.81 Å
   Se: 1 Se at 2.35 Å, 1 Ta at 2.57 Å
   Se: 3 Ta at 2.49–2.83 Å
   N: 3 Ta at 1.96–2.03 Å
   N: 4 Ta at 2.07–2.22 Å


Crystal structures of TaSe2 (±7 meV/atom)

1) P-1, 65.4 Å³ per formula unit, relative energy 15 meV/atom; a = 8.687 Å, b = 9.365 Å, c = 11.110 Å, α = 74.7 °, β = 77.3 °, γ = 87.6 °
   Ta: 6 Se at 2.46–2.74 Å
   Se: 3 Ta at 2.46–2.74 Å

2) P6_3mc, 64.7 Å³ per formula unit, relative energy 1 meV/atom; a = 3.431 Å, c = 25.380 Å
   Ta: 6 Se at 2.59 Å
   Se: 3 Ta at 2.59 Å

3) P6_3/mmc, 64.1 Å³ per formula unit, relative energy 9 meV/atom; a = 3.447 Å, c = 24.929 Å
   Ta: 6 Se at 2.58 Å
   Se: 3 Ta at 2.58 Å

4) P-6m2, 64.7 Å³ per formula unit, relative energy 1 meV/atom; a = 3.432 Å, c = 25.352 Å
   Ta: 6 Se at 2.59 Å
   Se: 3 Ta at 2.59 Å

5) R3m, 64.8 Å³ per formula unit, relative energy 3 meV/atom; a = 3.431 Å, c = 19.082 Å
   Ta: 6 Se at 2.59 Å
   Se: 3 Ta at 2.59 Å

6) P-1, 64.9 Å³ per formula unit, relative energy 27 meV/atom; a = 6.003 Å, b = 7.123 Å, c = 8.624 Å, α = 109.2 °, β = 110.0 °, γ = 90.4 °
   Ta: 6 Se at 2.51–2.69 Å
   Se: 3 Ta at 2.51–2.69 Å

7) P6_3/mmc, 64.5 Å³ per formula unit, relative energy 0 meV/atom; a = 3.431 Å, c = 12.653 Å
   Ta: 6 Se at 2.59 Å
   Se: 3 Ta at 2.59 Å

8) P-3m1, 64.3 Å³ per formula unit, relative energy 28 meV/atom; a = 3.465 Å, c = 6.187 Å
   Ta: 6 Se at 2.59 Å
   Se: 3 Ta at 2.59 Å


Relaxed crystal structures (±5 kJ/mol per atom)

Ta4SeS
Space group P4mm (No. 99), 6 atoms in the conventional cell
Cell: a = 3.332 Å, c = 9.449 Å
Ta ×1 at 0.0000 0.0000 0.2544; neighbours 4 Se at 2.65 Å, 4 Ta at 2.89 Å
Ta ×1 at 0.5000 0.5000 0.7336; neighbours 4 S at 2.53 Å, 1 Se at 3.31 Å
Ta ×1 at 0.0000 0.0000 0.9152; neighbours 1 S at 2.64 Å, 4 Ta at 2.81 Å
Ta ×1 at 0.5000 0.5000 0.0779; neighbours 8 Ta at 2.81–2.89 Å, 1 Se at 2.89 Å
Se ×1 at 0.5000 0.5000 0.3834; neighbours 6 Ta at 2.65–3.31 Å
S ×1 at 0.0000 0.0000 0.6355; neighbours 5 Ta at 2.53–2.64 Å
Volume 104.9 Å³ per formula unit, formation energy -365 kJ/mol

Zn2Sn3O8
Space group P6_3mc (No. 186), 26 atoms in the conventional cell
Cell: a = 6.213 Å, c = 9.277 Å
Zn ×2 at 0.3333 0.6667 0.5392; neighbours 6 O at 2.03–2.25 Å
Zn ×2 at 0.3333 0.6667 0.9066; neighbours 4 O at 2.00–2.05 Å
Sn ×6 at 0.8359 0.1641 0.7449; neighbours 6 O at 2.03–2.12 Å
O ×6 at 0.1656 0.3313 0.6392; neighbours 2 Sn at 2.03 Å, 1 Zn at 2.03 Å
O ×6 at 0.4834 0.9668 0.3697; neighbours 2 Zn at 2.00–2.25 Å, 2 Sn at 2.08 Å
O ×2 at 0.0000 0.0000 0.8589; neighbours 3 Sn at 2.06 Å
O ×2 at 0.6667 0.3333 0.6276; neighbours 1 Zn at 2.05 Å, 3 Sn at 2.12 Å
Volume 155.0 Å³ per formula unit, formation energy -2340 kJ/mol

Rb
Space group P-1 (No. 2), 8 atoms in the conventional cell
Cell: a = 8.583 Å, b = 9.897 Å, c = 9.898 Å, α = 60.25 °, β = 72.96 °, γ = 89.82 °
Rb ×2 at 0.7509 0.6245 0.7502; neighbours 12 Rb at 4.94–4.97 Å
Rb ×2 at 0.7486 0.6250 0.2505; neighbours 12 Rb at 4.93–4.97 Å
Rb ×2 at 0.7495 0.1239 0.2504; neighbours 12 Rb at 4.94–4.97 Å
Rb ×2 at 0.2493 0.8753 0.2494; neighbours 12 Rb at 4.94–4.97 Å
Volume 85.9 Å³ per formula unit, formation energy 0 kJ/mol

CaCuTiO4
Space group P4/nmm (No. 129), 14 atoms in the conventional cell, origin choice 2
Cell: a = 3.894 Å, c = 10.481 Å
Ca ×2 at 0.7500 0.7500 0.1292; neighbours 9 O at 2.28–2.79 Å
Ti ×2 at 0.7500 0.7500 0.7375; neighbours 6 O at 1.83–2.18 Å
Cu ×2 at 0.2500 0.7500 0.5000; neighbours 6 O at 1.97–2.41 Å
O ×2 at 0.7500 0.7500 0.9117; neighbours 1 Ti at 1.83 Å, 5 Ca at 2.28–2.79 Å
O ×2 at 0.7500 0.7500 0.5292; neighbours 4 Cu at 1.97 Å, 1 Ti at 2.18 Å
O ×4 at 0.7500 0.2500 0.7300; neighbours 2 Ti at 1.95 Å, 1 Cu at 2.41 Å, 2 Ca at 2.44 Å
Volume 79.5 Å³ per formula unit, formation energy -1753 kJ/mol

Li4Co5MnO12
Space group C2/m (No. 12), 44 atoms in the conventional cell
Cell: a = 4.823 Å, b = 8.348 Å, c = 9.711 Å, β = 99.54 °
Li ×8 at 0.0867 0.3339 0.7574; neighbours 6 O at 2.06–2.16 Å
Mn ×2 at 0.5000 0.5000 0.5000; neighbours 6 O at 1.91 Å
Co ×4 at 0.0000 0.1648 0.0000; neighbours 6 O at 1.87–1.90 Å
Co ×4 at 0.0000 0.6667 0.5000; neighbours 6 O at 1.90 Å
Co ×2 at 0.0000 0.5000 0.0000; neighbours 6 O at 1.87–1.90 Å
O ×8 at 0.1322 0.1677 0.3937; neighbours 2 Co at 1.90 Å, 1 Mn at 1.91 Å, 2 Li at 2.16 Å
O ×8 at 0.1983 0.3304 0.1033; neighbours 3 Co at 1.87–1.90 Å, 2 Li at 2.08 Å
O ×4 at 0.2923 0.5000 0.8949; neighbours 3 Co at 1.87–1.90 Å, 2 Li at 2.06 Å
O ×4 at 0.1293 0.5000 0.3937; neighbours 2 Co at 1.90 Å, 1 Mn at 1.91 Å, 2 Li at 2.16 Å
Volume 192.8 Å³ per formula unit, formation energy -3536 kJ/mol

CrN2
Space group Cm (No. 8), 24 atoms in the conventional cell
Cell: a = 5.946 Å, b = 8.415 Å, c = 6.529 Å, β = 103.14 °
Cr ×4 at 0.5056 0.7906 0.6966; neighbours 4 N at 1.77–1.80 Å, 1 Cr at 2.59 Å
Cr ×2 at 0.7713 0.0000 0.9217; neighbours 5 N at 1.63–2.01 Å, 2 Cr at 2.59 Å
Cr ×2 at 0.9656 0.0000 0.3250; neighbours 5 N at 1.69–2.07 Å
N ×2 at 0.7558 0.5000 0.2056; neighbours 1 N at 1.16 Å, 1 Cr at 2.05 Å
N ×2 at 0.6737 0.0000 0.1363; neighbours 2 Cr at 1.63–1.89 Å
N ×4 at 0.4842 0.6699 0.4673; neighbours 2 Cr at 1.69–1.79 Å
N ×4 at 0.3015 0.7203 0.8411; neighbours 3 Cr at 1.80–1.95 Å
N ×2 at 0.6023 0.5000 0.0603; neighbours 1 N at 1.16 Å, 2 Cr at 1.97–2.07 Å
N ×2 at 0.4855 0.0000 0.6888; neighbours 3 Cr at 1.77–2.01 Å
Volume 39.8 Å³ per formula unit, formation energy 85 kJ/mol

Mg6LaZn
Space group Pm (No. 6), 8 atoms in the conventional cell
Cell: a = 6.350 Å, b = 4.903 Å, c = 6.548 Å, β = 108.58 °
La ×1 at 0.6438 0.5000 0.4066; neighbours 12 Mg at 3.18–4.16 Å, 2 Zn at 3.21 Å, 2 La at 4.90 Å
Mg ×1 at 0.3254 0.0000 0.0948; neighbours 8 Mg at 3.07–3.29 Å, 1 Zn at 3.13 Å, 2 La at 3.41 Å
Mg ×1 at 0.8470 0.0000 0.1792; neighbours 6 Mg at 2.95–3.26 Å, 1 Zn at 3.18 Å, 2 La at 3.33 Å
Mg ×1 at 0.3573 0.0000 0.6062; neighbours 2 Zn at 3.19–3.28 Å, 8 Mg at 3.25–3.38 Å, 2 La at 3.54 Å
Mg ×1 at 0.1510 0.5000 0.8080; neighbours 2 Zn at 2.94 Å, 8 Mg at 3.07–3.31 Å, 2 La at 3.45–4.16 Å
Mg ×1 at 0.6741 0.5000 0.9063; neighbours 7 Mg at 3.03–3.38 Å, 2 La at 3.22–3.34 Å, 2 Zn at 3.25 Å
Mg ×1 at 0.1181 0.5000 0.2925; neighbours 9 Mg at 2.95–3.31 Å, 2 La at 3.18–3.33 Å
Zn ×1 at 0.8833 0.0000 0.7064; neighbours 8 Mg at 2.94–3.28 Å, 2 La at 3.21 Å
Volume 193.2 Å³ per formula unit, formation energy -28 kJ/mol

Cs2MgCu2Ti2O2F10
Space group P1 (No. 1), 19 atoms in the conventional cell
Cell: a = 7.194 Å, b = 7.426 Å, c = 7.439 Å, α = 92.36 °, β = 116.76 °, γ = 114.89 °
Cs ×1 at 0.8330 0.6728 0.3861; neighbours 9 F at 3.05–3.38 Å, 2 O at 3.36–3.89 Å
Cs ×1 at 0.1903 0.3399 0.6270; neighbours 8 F at 2.96–3.29 Å, 2 O at 3.60–3.90 Å
Mg ×1 at 0.2192 0.6521 0.1183; neighbours 4 F at 1.85–2.06 Å, 1 O at 1.99 Å
Ti ×1 at 0.5276 0.0167 0.5238; neighbours 2 O at 1.77–2.09 Å, 4 F at 1.87–1.98 Å
Ti ×1 at 0.5331 0.0024 0.0350; neighbours 2 O at 1.75–2.11 Å, 4 F at 1.87–1.97 Å
Cu ×1 at 0.0502 0.0997 0.0398; neighbours 4 F at 2.06–2.30 Å
Cu ×1 at 0.7079 0.3456 0.8631; neighbours 1 F at 1.84 Å, 1 O at 1.87 Å
O ×1 at 0.5193 0.9249 0.2499; neighbours 2 Ti at 1.75–2.09 Å, 1 Mg at 1.99 Å, 2 Cs at 3.36–3.90 Å
O ×1 at 0.5135 0.0587 0.7528; neighbours 2 Ti at 1.77–2.11 Å, 1 Cu at 1.87 Å, 2 Cs at 3.60–3.89 Å
F ×1 at 0.7445 0.9095 0.0431; neighbours 1 Ti at 1.90 Å, 1 Cu at 2.07 Å, 1 Cs at 3.14 Å
F ×1 at 0.2387 0.4133 0.0881; neighbours 1 Mg at 1.85 Å, 1 Cu at 2.06 Å, 2 Cs at 3.29–3.33 Å
F ×1 at 0.7982 0.2678 0.1907; neighbours 1 Ti at 1.88 Å, 2 Cs at 3.02–3.15 Å
F ×1 at 0.7926 0.9749 0.6531; neighbours 1 Ti at 1.88 Å, 2 Cs at 3.10–3.13 Å
F ×1 at 0.3028 0.7143 0.4196; neighbours 1 Ti at 1.98 Å, 1 Mg at 2.02 Å, 2 Cs at 3.15–3.22 Å
F ×1 at 0.7244 0.2877 0.5397; neighbours 1 Ti at 1.87 Å, 2 Cs at 2.96–3.05 Å
F ×1 at 0.2574 0.7224 0.8684; neighbours 1 Ti at 1.97 Å, 1 Mg at 2.06 Å, 2 Cs at 3.03–3.38 Å
F ×1 at 0.2535 0.0395 0.3509; neighbours 1 Ti at 1.89 Å, 1 Cu at 2.30 Å, 2 Cs at 3.24–3.27 Å
F ×1 at 0.3186 0.1038 0.9653; neighbours 1 Ti at 1.87 Å, 1 Cu at 2.23 Å, 1 Cs at 3.15 Å
F ×1 at 0.9127 0.6235 0.9996; neighbours 1 Cu at 1.84 Å, 1 Mg at 1.88 Å, 1 Cs at 3.21 Å
Volume 308.6 Å³ per formula unit, formation energy -5402 kJ/mol